Lowest-energy products of mixtures of solids, 0 K (computed, machine-learned potential)

B2O3 + Sb2O3: no products of lower energy found

Rb2S + Ce2S3 -> 2 RbCeS2
Formation energies (kcal/mol): Rb2S -84; Ce2S3 -284; RbCeS2 -198.
ΔE = 2×(-198) − 1×(-84) − 1×(-284) = -28 ± 4 kcal/mol

2 DyN + 3 Hf -> 2 Dy + Hf3N2
Formation energies (kcal/mol): DyN -86; Hf 0; Dy 0; Hf3N2 -181.
ΔE = 2×(0) + 1×(-181) − 2×(-86) − 3×(0) = -9 ± 14 kcal/mol

Na2S + Pt: no products of lower energy found

CaF2 + W: no products of lower energy found

ZnTe + TiTe2: no products of lower energy found

EBO3 (R-3c), E = Al, Ga and In (±0.03 eV per atom)

compound  a (Å)  c (Å)   volume per formula unit (Å³)  formation energy (eV per formula unit)
AlBO3     4.450  13.680  39.1                          -15.60
GaBO3     4.555  14.108  42.2                          -12.56
InBO3     4.812  15.367  51.4                          -11.96